Relaxed crystal structure (computed, machine-learned potential, ±5 kJ/mol per atom)

SmH12N3O15
Space group P-1 (No. 2), 62 atoms in the conventional cell
Cell: a = 7.413 Å, b = 8.077 Å, c = 11.075 Å, α = 83.30 °, β = 85.72 °, γ = 73.19 °
Sm ×2 at 0.8057 0.3568 0.8158; neighbours 9 O at 2.22–2.66 Å
H ×2 at 0.9124 0.4026 0.0750; neighbours 1 O at 0.97 Å
H ×2 at 0.7084 0.5271 0.0545; neighbours 1 O at 0.97 Å
H ×2 at 0.4692 0.8002 0.5329; neighbours 1 O at 1.01 Å
H ×2 at 0.9033 0.3862 0.5665; neighbours 1 O at 0.96 Å
H ×2 at 0.2573 0.0752 0.6314; neighbours 1 O at 0.96 Å
H ×2 at 0.2080 0.1853 0.7983; neighbours 1 O at 0.99 Å
H ×2 at 0.8397 0.9016 0.0742; neighbours 1 O at 0.97 Å
H ×2 at 0.9582 0.6186 0.6005; neighbours 1 O at 0.99 Å
H ×2 at 0.7861 0.7329 0.8663; neighbours 1 O at 0.97 Å
H ×2 at 0.9260 0.7004 0.7514; neighbours 1 O at 0.99 Å
H ×2 at 0.8305 0.7265 0.3696; neighbours 1 O at 0.99 Å
H ×2 at 0.8824 0.8230 0.5759; neighbours 1 O at 0.97 Å
N ×2 at 0.7094 0.1484 0.6425; neighbours 3 O at 1.24 Å
N ×2 at 0.5852 0.1763 0.9963; neighbours 3 O at 1.22–1.27 Å
N ×2 at 0.4424 0.7154 0.6977; neighbours 3 O at 1.20–1.34 Å
O ×2 at 0.8037 0.4291 0.0242; neighbours 2 H at 0.97 Å, 1 Sm at 2.44 Å
O ×2 at 0.2858 0.1791 0.6481; neighbours 2 H at 0.96–0.99 Å
O ×2 at 0.1209 0.2043 0.8707; neighbours 2 H at 0.97 Å, 1 Sm at 2.39 Å
O ×2 at 0.9477 0.4141 0.6391; neighbours 1 H at 0.96 Å, 1 Sm at 2.22 Å
O ×2 at 0.8869 0.6452 0.8297; neighbours 2 H at 0.97–0.99 Å, 1 Sm at 2.59 Å
O ×2 at 0.9904 0.7289 0.6019; neighbours 2 H at 0.97–0.99 Å
O ×2 at 0.6213 0.3052 0.6449; neighbours 1 N at 1.25 Å, 1 Sm at 2.55 Å
O ×2 at 0.8265 0.0787 0.7232; neighbours 1 N at 1.26 Å, 1 Sm at 2.54 Å
O ×2 at 0.6843 0.0631 0.5619; neighbours 1 N at 1.24 Å
O ×2 at 0.5144 0.3079 0.9219; neighbours 1 N at 1.27 Å, 1 Sm at 2.49 Å
O ×2 at 0.7583 0.1026 0.9789; neighbours 1 N at 1.26 Å, 1 Sm at 2.66 Å
O ×2 at 0.4898 0.1261 0.0791; neighbours 1 N at 1.22 Å
O ×2 at 0.5121 0.6030 0.7786; neighbours 1 N at 1.23 Å, 1 Sm at 2.51 Å
O ×2 at 0.5495 0.7147 0.5948; neighbours 1 H at 1.01 Å, 1 N at 1.34 Å
O ×2 at 0.2917 0.8215 0.7054; neighbours 1 N at 1.20 Å
Volume 314.9 Å³ per formula unit, formation energy -3086 kJ/mol